# Crystal structures (computed, from a machine-learned potential, ±0.07 eV/atom)

### Y4Co3Ga16
Space group P4/mmm (No. 123), 23 atoms in the conventional cell
Cell: a = 5.980 Å, c = 10.991 Å
Y ×4 at 0.0000 0.5000 0.8064; neighbours 12 Ga at 2.98–3.01 Å, 3 Co at 3.37–3.67 Å, 5 Y at 4.23–4.26 Å
Ga ×8 at 0.7500 0.7500 0.6158; neighbours 2 Co at 2.47 Å, 7 Ga at 2.55–2.99 Å, 2 Y at 2.98 Å
Ga ×4 at 0.7804 0.7804 0.0000; neighbours 1 Co at 2.37 Å, 4 Ga at 2.63–2.85 Å, 4 Y at 3.01 Å
Ga ×2 at 0.0000 0.0000 0.8030; neighbours 8 Ga at 2.85–2.95 Å, 4 Y at 2.99 Å
Ga ×2 at 0.5000 0.5000 0.7808; neighbours 1 Co at 2.41 Å, 4 Ga at 2.79 Å, 4 Y at 3.00 Å
Co ×2 at 0.0000 0.5000 0.5000; neighbours 8 Ga at 2.47 Å, 2 Y at 3.37 Å
Co ×1 at 0.5000 0.5000 0.0000; neighbours 6 Ga at 2.37–2.41 Å, 8 Y at 3.67 Å
Volume 393.0 Å³ per formula unit, formation energy -0.575 eV/atom

---

### PdP2
Space group C2/c (No. 15), 12 atoms in the conventional cell
Cell: a = 6.779 Å, b = 5.841 Å, c = 5.855 Å, β = 121.90 °
P ×8 at 0.6891 0.6231 0.8354; neighbours 2 P at 2.21 Å, 2 Pd at 2.33 Å
Pd ×4 at 0.2500 0.7500 0.0000; neighbours 4 P at 2.33 Å, 2 Pd at 3.09 Å
Volume 49.2 Å³ per formula unit, formation energy -0.476 eV/atom

---

### Th2Cu
Space group I4/mcm (No. 140), 12 atoms in the conventional cell
Cell: a = 7.290 Å, c = 5.731 Å
Th ×8 at 0.1613 0.3387 0.5000; neighbours 4 Cu at 3.09 Å, 11 Th at 3.32–3.87 Å
Cu ×4 at 0.0000 0.0000 0.2500; neighbours 2 Cu at 2.87 Å, 8 Th at 3.09 Å
Volume 76.1 Å³ per formula unit, formation energy -0.116 eV/atom

---

### Sm10Au3As8O10
Space group I4/m (No. 87), 62 atoms in the conventional cell
Cell: a = 9.030 Å, c = 14.290 Å
Sm ×4 at 0.0000 0.0000 0.3378; neighbours 4 O at 2.33 Å, 4 As at 3.22 Å
Sm ×16 at 0.4006 0.7944 0.3250; neighbours 4 O at 2.27–2.32 Å, 3 As at 3.11–3.26 Å, 2 Au at 3.24–3.76 Å
As ×8 at 0.6278 0.7494 0.5000; neighbours 1 As at 2.53 Å, 2 Au at 2.53 Å, 4 Sm at 3.22–3.26 Å
As ×8 at 0.4073 0.2698 0.0000; neighbours 1 As at 2.53 Å, 1 Au at 2.58 Å, 4 Sm at 3.11–3.22 Å
Au ×2 at 0.5000 0.5000 0.5000; neighbours 4 As at 2.53 Å, 8 Sm at 3.76 Å
Au ×4 at 0.5000 0.0000 0.0000; neighbours 4 As at 2.54–2.58 Å, 4 Sm at 3.24 Å
O ×16 at 0.1003 0.1976 0.2540; neighbours 4 Sm at 2.27–2.33 Å
O ×4 at 0.5000 0.0000 0.2500; neighbours 4 Sm at 2.32 Å
Volume 582.7 Å³ per formula unit, formation energy -2.429 eV/atom

---

### ZnGa2S4
Space group Fd-3m (No. 227), 56 atoms in the conventional cell, origin choice 2
Cell: a = 10.098 Å
Zn ×8 at 0.3750 0.8750 0.8750; neighbours 4 S at 2.34 Å
Ga ×16 at 0.7500 0.5000 0.2500; neighbours 6 S at 2.44 Å
S ×32 at 0.5087 0.7413 0.0087; neighbours 1 Zn at 2.34 Å, 3 Ga at 2.44 Å
Volume 128.7 Å³ per formula unit, formation energy -0.844 eV/atom

---

### SnS2O8
Space group Pbca (No. 61), 88 atoms in the conventional cell
Cell: a = 9.014 Å, b = 13.104 Å, c = 9.279 Å
Sn ×8 at 0.8945 0.8735 0.3576; neighbours 6 O at 2.01–2.04 Å
S ×8 at 0.9329 0.2782 0.4198; neighbours 4 O at 1.41–1.50 Å
S ×8 at 0.3110 0.5148 0.3447; neighbours 4 O at 1.41–1.50 Å
O ×8 at 0.3027 0.5223 0.5053; neighbours 1 S at 1.49 Å, 1 Sn at 2.04 Å
O ×8 at 0.0150 0.6378 0.4996; neighbours 1 S at 1.41 Å
O ×8 at 0.5264 0.6761 0.4803; neighbours 1 S at 1.50 Å, 1 Sn at 2.02 Å
O ×8 at 0.7671 0.2719 0.4088; neighbours 1 S at 1.50 Å, 1 Sn at 2.03 Å
O ×8 at 0.2736 0.9187 0.3134; neighbours 1 S at 1.50 Å, 1 Sn at 2.01 Å
O ×8 at 0.0318 0.9905 0.3057; neighbours 1 S at 1.50 Å, 1 Sn at 2.03 Å
O ×8 at 0.9911 0.2748 0.2684; neighbours 1 S at 1.50 Å, 1 Sn at 2.03 Å
O ×8 at 0.2605 0.6022 0.2715; neighbours 1 S at 1.41 Å
Volume 137.0 Å³ per formula unit, formation energy -1.561 eV/atom

---

# Crystal structures (±0.05 eV per atom)

### YGa
Space group Cmcm (No. 63), 8 atoms in the conventional cell
Cell: a = 4.298 Å, b = 10.820 Å, c = 4.062 Å
Y ×4 at 0.5000 0.1400 0.7500; neighbours 7 Ga at 3.04–3.17 Å, 10 Y at 3.65–4.30 Å
Ga ×4 at 0.5000 0.4243 0.7500; neighbours 2 Ga at 2.61 Å, 7 Y at 3.04–3.17 Å
Volume 47.2 Å³ per formula unit, formation energy -1.49 eV per formula unit

---

### Y5Ga3
Space group P4/ncc (No. 130), 32 atoms in the conventional cell, origin choice 2
Cell: a = 7.607 Å, c = 14.134 Å
Y ×16 at 0.0881 0.5730 0.8968; neighbours 5 Ga at 3.03–3.22 Å, 11 Y at 3.40–4.15 Å
Y ×4 at 0.7500 0.7500 0.7622; neighbours 6 Ga at 3.02–3.77 Å, 8 Y at 3.47–3.55 Å
Ga ×8 at 0.8728 0.1272 0.2500; neighbours 1 Ga at 2.64 Å, 8 Y at 3.02–3.10 Å
Ga ×4 at 0.2500 0.2500 0.0044; neighbours 10 Y at 3.14–3.77 Å
Volume 204.5 Å³ per formula unit, formation energy -4.75 eV per formula unit
Same arrangement of atoms: Pr5Ga3, Ho5Ga3, Sm5Ga3

---

### Y3Ga
Space group Pm-3m (No. 221), 4 atoms in the conventional cell
Cell: a = 4.715 Å
Y ×3 at 0.0000 0.5000 0.5000; neighbours 14 Y at 3.33–4.71 Å, 4 Ga at 3.33 Å
Ga ×1 at 0.0000 0.0000 0.0000; neighbours 12 Y at 3.33 Å
Volume 104.8 Å³ per formula unit, formation energy -1.00 eV per formula unit
Same arrangement of atoms: MgCe3, Tb3Zn, LiPm3, Ce3Gd

---

### Y2ZnGa
Space group Fm-3m (No. 225), 16 atoms in the conventional cell
Cell: a = 7.096 Å
Y ×8 at 0.2500 0.7500 0.7500; neighbours 4 Ga at 3.07 Å, 4 Zn at 3.07 Å, 6 Y at 3.55 Å
Zn ×4 at 0.5000 0.0000 0.0000; neighbours 8 Y at 3.07 Å
Ga ×4 at 0.5000 0.0000 0.5000; neighbours 8 Y at 3.07 Å
Volume 89.3 Å³ per formula unit, formation energy -2.19 eV per formula unit
Same arrangement of atoms: Sm2ZnGa, LiPm2Pb, Ce2CdPb, Pm2CdSn

---

# Na3YGaP3O12 polymorphs (±7 meV/atom)

a) P1, 246.0 Å³ per formula unit, relative energy 0 meV/atom; a = 8.777 Å, b = 8.849 Å, c = 21.843 Å, α = 90.6 °, β = 90.2 °, γ = 119.5 °
   Na: 6 to 9 O at 2.26–3.05 Å
   Y: 6 to 7 O at 2.10–2.87 Å
   Ga: 5 to 6 O at 1.86–2.17 Å
   P: 4 O at 1.51–1.58 Å
   O: 1 P at 1.51–1.58 Å, 0 to 1 Y at 2.10–2.87 Å, 0 to 3 Na at 2.26–3.05 Å, 0 to 1 Ga at 1.86–2.17 Å
b) P1, 246.1 Å³ per formula unit, relative energy 4 meV/atom; a = 8.806 Å, b = 8.901 Å, c = 12.561 Å, α = 90.0 °, β = 90.4 °, γ = 90.6 °
   Na: 6 to 8 O at 2.20–3.02 Å
   Y: 6 to 7 O at 2.10–2.73 Å
   Ga: 6 O at 1.87–2.18 Å
   P: 4 O at 1.50–1.58 Å
   O: 1 P at 1.50–1.58 Å, 0 to 2 Y at 2.10–2.73 Å, 0 to 3 Na at 2.20–3.02 Å, 0 to 1 Ga at 1.87–2.18 Å